Crystal structures (computed, from a machine-learned potential, ±0.05 eV/atom)

Bi4TaBrO8
Space group Pbcn (No. 60), 56 atoms in the conventional cell
Cell: a = 5.466 Å, b = 5.519 Å, c = 29.047 Å
Ta ×4 at 0.5000 0.5129 0.2500; neighbours 6 O at 1.88–2.09 Å
Bi ×8 at 0.5222 0.0602 0.6586; neighbours 7 O at 2.19–2.82 Å
Bi ×8 at 0.9903 0.0070 0.9294; neighbours 4 O at 2.19–2.30 Å, 4 Br at 3.38–3.47 Å
Br ×4 at 0.0000 0.5000 0.5000; neighbours 8 Bi at 3.38–3.47 Å
O ×8 at 0.2568 0.2527 0.6082; neighbours 4 Bi at 2.19–2.71 Å
O ×8 at 0.9122 0.9350 0.6843; neighbours 1 Ta at 1.99 Å, 2 Bi at 2.23–2.36 Å
O ×8 at 0.7508 0.7409 0.6069; neighbours 4 Bi at 2.19–2.63 Å
O ×8 at 0.7454 0.2058 0.7631; neighbours 2 Ta at 1.88–2.09 Å, 1 Bi at 2.82 Å
Volume 219.1 Å³ per formula unit, formation energy -1.710 eV/atom

Li9Co5Mn2O16
Space group P-1 (No. 2), 32 atoms in the conventional cell
Cell: a = 2.846 Å, b = 4.959 Å, c = 18.559 Å, α = 93.82 °, β = 91.51 °, γ = 90.65 °
Li ×2 at 0.5269 0.6196 0.8715; neighbours 6 O at 2.04–2.28 Å
Li ×2 at 0.0351 0.7456 0.7462; neighbours 6 O at 2.05–2.11 Å
Li ×2 at 0.5322 0.8616 0.6199; neighbours 6 O at 1.94–2.26 Å
Li ×1 at 0.0000 0.0000 0.5000; neighbours 6 O at 2.11–2.18 Å
Li ×1 at 0.0000 0.5000 0.0000; neighbours 6 O at 2.03–2.09 Å
Li ×1 at 0.5000 0.5000 0.5000; neighbours 6 O at 2.02–2.04 Å
Mn ×2 at 0.0168 0.1218 0.8733; neighbours 6 O at 1.89–2.13 Å
Co ×2 at 0.5309 0.2435 0.7473; neighbours 6 O at 1.89–1.96 Å
Co ×2 at 0.0079 0.3739 0.6212; neighbours 6 O at 1.78–1.96 Å
Co ×1 at 0.5000 0.0000 0.0000; neighbours 6 O at 1.92 Å
O ×2 at 0.4720 0.2949 0.9376; neighbours 2 Mn at 1.90–2.13 Å, 1 Co at 1.93 Å, 3 Li at 2.03–2.09 Å
O ×2 at 0.0403 0.4079 0.8070; neighbours 2 Co at 1.94–1.96 Å, 1 Mn at 1.94 Å, 3 Li at 2.04–2.15 Å
O ×2 at 0.5188 0.5231 0.6831; neighbours 3 Co at 1.89–1.95 Å, 3 Li at 2.10 Å
O ×2 at 0.0178 0.6609 0.5686; neighbours 1 Co at 1.78 Å, 5 Li at 1.94–2.18 Å
O ×2 at 0.4924 0.7976 0.4305; neighbours 2 Co at 1.86–1.91 Å, 4 Li at 1.99–2.14 Å
O ×2 at 0.0106 0.1602 0.0584; neighbours 2 Co at 1.92 Å, 1 Mn at 1.95 Å, 3 Li at 2.06–2.28 Å
O ×2 at 0.4404 0.0545 0.1898; neighbours 2 Mn at 1.89–2.12 Å, 1 Co at 1.94 Å, 3 Li at 2.04–2.08 Å
O ×2 at 0.9825 0.9077 0.3097; neighbours 3 Co at 1.90–1.96 Å, 3 Li at 2.07–2.26 Å
Volume 261.2 Å³ per formula unit, formation energy -1.825 eV/atom

Li2CuFeO4
Space group Imma (No. 74), 32 atoms in the conventional cell
Cell: a = 5.587 Å, b = 5.610 Å, c = 8.838 Å
Li ×4 at 0.0000 0.5000 0.5000; neighbours 4 O at 2.05 Å
Li ×4 at 0.2500 0.7500 0.2500; neighbours 6 O at 2.06–2.10 Å
Fe ×4 at 0.5000 0.5000 0.5000; neighbours 6 O at 1.90–1.92 Å
Cu ×4 at 0.7500 0.2500 0.2500; neighbours 6 O at 1.95–2.32 Å
O ×8 at 0.2668 0.2500 0.5128; neighbours 2 Fe at 1.92 Å, 3 Li at 2.05–2.10 Å, 1 Cu at 2.32 Å
O ×8 at 0.5000 0.0137 0.2853; neighbours 1 Fe at 1.90 Å, 2 Cu at 1.95 Å, 2 Li at 2.06 Å
Volume 69.2 Å³ per formula unit, formation energy -1.560 eV/atom

Cu3NbP4O16
Space group Pm (No. 6), 24 atoms in the conventional cell
Cell: a = 4.827 Å, b = 5.867 Å, c = 9.697 Å, β = 91.30 °
Nb ×1 at 0.9451 0.0000 0.7173; neighbours 6 O at 1.86–2.07 Å
Cu ×1 at 0.0582 0.5000 0.2724; neighbours 6 O at 1.91–2.07 Å
Cu ×1 at 0.3947 0.5000 0.7935; neighbours 4 O at 1.86–2.04 Å
Cu ×1 at 0.5922 0.0000 0.2239; neighbours 6 O at 1.86–2.34 Å
P ×1 at 0.1133 0.0000 0.3947; neighbours 4 O at 1.51–1.63 Å
P ×1 at 0.3741 0.0000 0.9148; neighbours 4 O at 1.47–1.57 Å
P ×1 at 0.6075 0.5000 0.0959; neighbours 4 O at 1.51–1.56 Å
P ×1 at 0.9104 0.5000 0.5853; neighbours 4 O at 1.48–1.59 Å
O ×1 at 0.1636 0.0000 0.5615; neighbours 1 P at 1.63 Å, 1 Nb at 1.86 Å
O ×2 at 0.2551 0.7896 0.3386; neighbours 1 P at 1.52 Å, 2 Cu at 2.04–2.34 Å
O ×1 at 0.2161 0.5000 0.6199; neighbours 1 P at 1.51 Å, 1 Cu at 1.87 Å
O ×1 at 0.2990 0.5000 0.1186; neighbours 1 P at 1.51 Å, 1 Cu at 1.91 Å
O ×2 at 0.2109 0.8037 0.8389; neighbours 1 P at 1.57 Å, 1 Cu at 2.04 Å, 1 Nb at 2.07 Å
O ×1 at 0.3518 0.0000 0.0657; neighbours 1 P at 1.47 Å, 1 Cu at 1.90 Å
O ×1 at 0.6498 0.5000 0.9402; neighbours 1 P at 1.53 Å, 1 Cu at 1.86 Å
O ×2 at 0.7701 0.3002 0.1663; neighbours 1 P at 1.56 Å, 2 Cu at 2.04–2.07 Å
O ×1 at 0.6698 0.0000 0.8634; neighbours 1 P at 1.52 Å, 1 Nb at 1.96 Å
O ×1 at 0.8015 0.0000 0.3875; neighbours 1 P at 1.51 Å, 1 Cu at 1.86 Å
O ×2 at 0.7735 0.2889 0.6607; neighbours 1 P at 1.59 Å, 1 Nb at 1.96 Å
O ×1 at 0.8334 0.5000 0.4362; neighbours 1 P at 1.48 Å, 1 Cu at 1.94 Å
Volume 274.6 Å³ per formula unit, formation energy -2.012 eV/atom

PrCo2Ga8
Space group Pbam (No. 55), 44 atoms in the conventional cell
Cell: a = 12.323 Å, b = 14.272 Å, c = 3.999 Å
Pr ×4 at 0.6580 0.8198 0.5000; neighbours 15 Ga at 3.07–3.93 Å, 5 Co at 3.95–4.02 Å, 2 Pr at 4.00 Å
Ga ×2 at 0.5000 0.5000 0.0000; neighbours 4 Co at 2.45 Å, 8 Ga at 2.66–2.88 Å
Ga ×2 at 0.0000 0.5000 0.5000; neighbours 2 Co at 2.34 Å, 8 Ga at 2.76–2.91 Å, 2 Pr at 3.23 Å
Ga ×4 at 0.6633 0.3778 0.0000; neighbours 2 Co at 2.58 Å, 6 Ga at 2.60–3.03 Å, 2 Pr at 3.09 Å
Ga ×4 at 0.9497 0.1815 0.0000; neighbours 2 Co at 2.57 Å, 6 Ga at 2.60–2.86 Å, 2 Pr at 3.11 Å
Ga ×4 at 0.7385 0.1758 0.0000; neighbours 2 Co at 2.53 Å, 8 Ga at 2.60–3.03 Å, 2 Pr at 3.14 Å
Ga ×4 at 0.8292 0.4900 0.0000; neighbours 2 Co at 2.52 Å, 8 Ga at 2.60–2.99 Å, 2 Pr at 3.15 Å
Ga ×4 at 0.5224 0.1321 0.0000; neighbours 2 Co at 2.62 Å, 8 Ga at 2.73–2.95 Å, 2 Pr at 3.07 Å
Ga ×4 at 0.6604 0.5442 0.5000; neighbours 3 Co at 2.41–2.52 Å, 6 Ga at 2.88–3.01 Å, 2 Pr at 3.91–3.93 Å
Ga ×4 at 0.9022 0.7531 0.5000; neighbours 2 Co at 2.31–2.34 Å, 8 Ga at 2.80–2.87 Å, 2 Pr at 3.16–3.32 Å
Co ×4 at 0.8466 0.5963 0.5000; neighbours 9 Ga at 2.34–2.62 Å, 3 Pr at 3.95–4.02 Å
Co ×4 at 0.9657 0.9051 0.5000; neighbours 9 Ga at 2.31–2.58 Å, 1 Co at 2.84 Å, 2 Pr at 3.98 Å
Volume 175.8 Å³ per formula unit, formation energy -0.450 eV/atom

ZnH16C4N10S4O6
Space group Pccn (No. 56), 164 atoms in the conventional cell
Cell: a = 7.574 Å, b = 10.343 Å, c = 24.675 Å
Zn ×4 at 0.7500 0.2500 0.5192; neighbours 4 S at 2.30–2.37 Å
H ×8 at 0.8146 0.6292 0.3098; neighbours 1 N at 1.01 Å
H ×8 at 0.9030 0.6628 0.3723; neighbours 1 N at 1.01 Å
H ×8 at 0.6407 0.3290 0.3480; neighbours 1 N at 1.01 Å
H ×8 at 0.6472 0.4470 0.2997; neighbours 1 N at 1.01 Å
H ×8 at 0.7526 0.8730 0.5257
H ×8 at 0.7265 0.9054 0.4999
H ×8 at 0.8905 0.1374 0.6916; neighbours 1 N at 1.04 Å
H ×8 at 0.7017 0.0368 0.6879; neighbours 1 N at 1.04 Å
C ×8 at 0.8085 0.0872 0.6162; neighbours 1 N at 1.27 Å, 1 S at 1.66 Å
C ×8 at 0.7909 0.4867 0.3668; neighbours 3 N at 1.33–1.35 Å
S ×8 at 0.9530 0.1388 0.5706; neighbours 1 C at 1.66 Å, 1 Zn at 2.30 Å
S ×8 at 0.8771 0.3089 0.4351; neighbours 1 N at 1.63 Å, 1 S at 2.28 Å, 1 Zn at 2.37 Å
N ×8 at 0.8214 0.6081 0.3496; neighbours 2 H at 1.01 Å, 1 C at 1.35 Å
N ×8 at 0.7028 0.4078 0.3332; neighbours 2 H at 1.01 Å, 1 C at 1.34 Å
N ×8 at 0.6567 0.0415 0.4168; neighbours 1 C at 1.33 Å, 1 S at 1.63 Å
N ×8 at 0.7997 0.0876 0.6678; neighbours 2 H at 1.04 Å, 1 C at 1.27 Å
N ×8 at 0.9459 0.8377 0.2246; neighbours 3 O at 1.22–1.27 Å
O ×8 at 0.9243 0.9562 0.2365; neighbours 1 N at 1.27 Å
O ×8 at 0.9249 0.8001 0.1780; neighbours 1 N at 1.22 Å
O ×8 at 0.9908 0.7613 0.2621; neighbours 1 N at 1.26 Å
Volume 483.2 Å³ per formula unit, formation energy -0.056 eV/atom

GdCrGeO5
Space group Pbam (No. 55), 32 atoms in the conventional cell
Cell: a = 7.373 Å, b = 8.439 Å, c = 5.699 Å
Gd ×4 at 0.8569 0.3259 0.5000; neighbours 8 O at 2.30–2.50 Å
Cr ×4 at 0.5000 0.5000 0.2470; neighbours 6 O at 1.95–1.99 Å
Ge ×4 at 0.6143 0.1433 0.0000; neighbours 5 O at 1.74–1.90 Å
O ×8 at 0.6042 0.2826 0.2454; neighbours 1 Ge at 1.83 Å, 1 Cr at 1.99 Å, 2 Gd at 2.39–2.50 Å
O ×4 at 0.8376 0.0754 0.0000; neighbours 1 Ge at 1.74 Å, 2 Cr at 1.95 Å
O ×4 at 0.8321 0.0539 0.5000; neighbours 2 Cr at 1.95 Å, 2 Gd at 2.30–2.38 Å
O ×4 at 0.5000 0.0000 0.2104; neighbours 2 Ge at 1.90 Å, 2 Gd at 2.45 Å
Volume 88.6 Å³ per formula unit, formation energy -2.779 eV/atom

CaH8Cl2O4
Space group P-1 (No. 2), 30 atoms in the conventional cell
Cell: a = 6.283 Å, b = 6.562 Å, c = 8.296 Å, α = 93.47 °, β = 96.53 °, γ = 110.78 °
Ca ×2 at 0.9928 0.1188 0.2561; neighbours 5 O at 2.34–2.77 Å, 3 Cl at 2.82–2.94 Å
H ×2 at 0.8140 0.6767 0.0668; neighbours 1 O at 0.97 Å
H ×2 at 0.6533 0.7894 0.9992; neighbours 1 O at 0.98 Å
H ×2 at 0.4516 0.0796 0.3297; neighbours 1 O at 0.98 Å
H ×2 at 0.3170 0.9117 0.1791; neighbours 1 O at 0.97 Å
H ×2 at 0.3997 0.5486 0.3238; neighbours 1 O at 0.97 Å
H ×2 at 0.2372 0.5547 0.1725; neighbours 1 O at 0.97 Å
H ×2 at 0.7630 0.3929 0.4139; neighbours 1 O at 0.97 Å
H ×2 at 0.7634 0.2179 0.5314; neighbours 1 O at 0.97 Å
Cl ×2 at 0.7189 0.2904 0.0495; neighbours 1 Ca at 2.85 Å
Cl ×2 at 0.7632 0.7453 0.4084; neighbours 2 Ca at 2.82–2.94 Å
O ×2 at 0.8161 0.8152 0.0303; neighbours 2 H at 0.97 Å, 2 Ca at 2.49–2.77 Å
O ×2 at 0.2972 0.9827 0.2795; neighbours 2 H at 0.97 Å, 1 Ca at 2.38 Å
O ×2 at 0.2397 0.4864 0.2729; neighbours 2 H at 0.97 Å, 1 Ca at 2.34 Å
O ×2 at 0.7437 0.2394 0.4166; neighbours 2 H at 0.97 Å, 1 Ca at 2.46 Å
Volume 157.9 Å³ per formula unit, formation energy -1.472 eV/atom